CaCo2Pb2La2Sb2O12 polymorphs (calculated, ±3 kcal/mol)

a) P1, 311.6 Å³ per formula unit, relative energy 15.8 kcal/mol; a = 5.814 Å, b = 5.948 Å, c = 9.299 Å, α = 82.2 °, β = 79.0 °, γ = 83.6 °
   Ca: 5 O at 2.18–2.86 Å
   La: 7 to 9 O at 2.25–3.38 Å, 0 to 1 Sb at 3.27 Å
   Co: 5 O at 1.92–2.32 Å
   Sb: 3 to 6 O at 1.93–2.05 Å, 0 to 1 La at 3.27 Å
   Pb: 4 to 6 O at 2.15–2.88 Å
   O: 0 to 1 Sb at 1.93–2.05 Å, 0 to 1 Ca at 2.18–2.86 Å, 1 to 2 La at 2.25–3.38 Å, 0 to 2 Pb at 2.15–2.88 Å, 0 to 1 Co at 1.92–2.32 Å

b) P1, 355.6 Å³ per formula unit, relative energy 22.5 kcal/mol; a = 6.005 Å, b = 6.542 Å, c = 9.100 Å, α = 86.2 °, β = 85.6 °, γ = 90.0 °
   Ca: 4 O at 2.18–2.33 Å
   La: 6 to 7 O at 2.35–2.65 Å, 0 to 1 Sb at 3.25 Å
   Co: 4 O at 1.91–2.09 Å
   Sb: 3 to 6 O at 1.92–2.02 Å, 0 to 1 La at 3.25 Å
   Pb: 5 O at 2.21–2.96 Å
   O: 0 to 1 Sb at 1.92–2.02 Å, 0 to 1 Ca at 2.18–2.33 Å, 0 to 2 La at 2.35–2.65 Å, 0 to 2 Pb at 2.21–2.96 Å, 0 to 1 Co at 1.91–2.09 Å

c) P1, 315.1 Å³ per formula unit, relative energy 7.4 kcal/mol; a = 5.561 Å, b = 5.709 Å, c = 10.247 Å, α = 75.8 °, β = 88.1 °, γ = 88.0 °
   Ca: 5 O at 2.24–2.90 Å
   La: 9 to 10 O at 2.18–3.28 Å, 0 to 1 Sb at 3.28 Å
   Co: 5 to 6 O at 1.92–2.23 Å
   Sb: 4 to 6 O at 1.94–2.21 Å, 0 to 1 La at 3.28 Å
   Pb: 4 to 8 O at 2.27–3.06 Å
   O: 0 to 1 Co at 1.92–2.23 Å, 0 to 2 Pb at 2.27–3.06 Å, 0 to 1 Ca at 2.24–2.90 Å, 1 to 2 La at 2.18–3.28 Å, 0 to 1 Sb at 1.94–2.21 Å

d) P1, 309.9 Å³ per formula unit, relative energy 0.0 kcal/mol; a = 5.580 Å, b = 5.888 Å, c = 9.650 Å, α = 78.2 °, β = 87.4 °, γ = 88.1 °
   Ca: 7 O at 2.25–3.14 Å
   La: 8 to 10 O at 2.30–3.32 Å
   Co: 5 to 6 O at 1.95–2.20 Å
   Sb: 4 to 6 O at 1.95–2.28 Å
   Pb: 4 to 6 O at 2.16–3.03 Å
   O: 0 to 1 Sb at 1.95–2.28 Å, 0 to 1 Co at 1.95–2.20 Å, 0 to 2 Pb at 2.16–3.03 Å, 1 to 2 La at 2.30–3.32 Å, 0 to 2 Ca at 2.25–3.14 Å

e) P1, 296.2 Å³ per formula unit, relative energy 37.0 kcal/mol; a = 5.663 Å, b = 5.791 Å, c = 9.149 Å, α = 96.1 °, β = 90.5 °, γ = 96.9 °
   Ca: 6 O at 2.27–2.60 Å
   La: 8 to 9 O at 2.29–3.34 Å
   Co: 4 to 5 O at 1.92–2.43 Å, 0 to 1 Pb at 2.60 Å
   Sb: 6 O at 1.98–2.05 Å
   Pb: 6 to 7 O at 2.32–3.00 Å, 0 to 1 Co at 2.60 Å
   O: 1 Sb at 1.98–2.05 Å, 0 to 1 Co at 1.92–2.43 Å, 1 to 2 La at 2.29–3.34 Å, 0 to 2 Pb at 2.32–3.00 Å, 0 to 1 Ca at 2.27–2.60 Å

f) P1, 317.1 Å³ per formula unit, relative energy 25.4 kcal/mol; a = 6.134 Å, b = 6.565 Å, c = 8.794 Å, α = 75.8 °, β = 74.9 °, γ = 70.3 °
   Ca: 6 O at 2.25–2.61 Å
   La: 6 to 7 O at 2.33–2.80 Å, 0 to 1 Sb at 3.27 Å
   Co: 4 O at 1.93–2.05 Å
   Sb: 4 to 6 O at 1.95–2.24 Å, 0 to 1 La at 3.27 Å
   Pb: 4 to 6 O at 2.24–2.96 Å
   O: 0 to 1 Co at 1.93–2.05 Å, 0 to 1 Pb at 2.24–2.96 Å, 0 to 2 La at 2.33–2.80 Å, 0 to 1 Ca at 2.25–2.61 Å, 0 to 1 Sb at 1.95–2.24 Å

* * *

CaCo4O8 polymorphs (±2 kcal/mol)

A) R-3m, 146.9 Å³ per formula unit, energy above the lowest 0.0 kcal/mol; a = 5.583 Å, c = 16.327 Å
   Ca (0.667, 0.333, 0.833): 6 O at 2.37 Å
   Co (0.833, 0.167, 0.667): 6 O at 1.87–1.88 Å
   Co (0.000, 0.000, 0.000): 6 O at 1.89 Å
   O (0.833, 0.167, 0.940): 3 Co at 1.88 Å, 1 Ca at 2.37 Å
   O (0.333, 0.667, 0.942): 3 Co at 1.87 Å

B) C2/m, 117.8 Å³ per formula unit, energy above the lowest 1.4 kcal/mol; a = 12.205 Å, b = 2.861 Å, c = 8.675 Å, β = 128.9 °
   Ca (0.000, 0.500, 0.000): 10 O at 2.47–2.72 Å
   Co (0.862, 0.500, 0.533): 6 O at 1.83–1.92 Å
   Co (0.835, 0.000, 0.177): 6 O at 1.79–1.93 Å
   O (0.123, 0.000, 0.585): 3 Co at 1.79–1.84 Å
   O (0.045, 0.500, 0.759): 3 Co at 1.83–1.87 Å, 1 Ca at 2.47 Å
   O (0.838, 0.000, 0.658): 3 Co at 1.90–1.92 Å, 2 Ca at 2.72 Å
   O (0.699, 0.500, 0.068): 3 Co at 1.89–1.93 Å, 2 Ca at 2.55 Å

* * *

CaCo4S8 polymorphs

a) R-3m, 224.9 Å³ per formula unit, relative energy 11.6 kcal/mol
   Ca: 6 S at 2.63 Å
   Co: 6 S at 2.21 Å
   Co: 6 S at 2.29 Å
   S: 3 Co at 2.21–2.29 Å, 1 Ca at 2.63 Å
   S: 3 Co at 2.29 Å

b) R3m, 241.2 Å³ per formula unit, relative energy 0.0 kcal/mol
   Ca: 6 S at 2.78 Å
   Co: 6 S at 2.26–2.27 Å
   Co: 6 S at 2.23 Å
   S: 3 Co at 2.23–2.27 Å, 1 Ca at 2.78 Å
   S: 3 Co at 2.23–2.26 Å, 1 Ca at 2.78 Å
   S: 3 Co at 2.26 Å
   S: 3 Co at 2.27 Å

* * *

CaCo6O2F10 polymorphs (±3 kcal/mol)

A) P1, 244.8 Å³ per formula unit, energy above the lowest 10.3 kcal/mol; a = 4.303 Å, b = 4.925 Å, c = 11.781 Å, α = 99.7 °, β = 95.5 °, γ = 91.5 °
   Ca: 1 O at 2.20 Å, 7 F at 2.25–2.93 Å
   Co: 0 to 1 O at 1.85–1.90 Å, 3 to 6 F at 1.89–2.35 Å
   O: 2 to 3 Co at 1.85–1.90 Å, 0 to 1 Ca at 2.20 Å
   F: 1 to 3 Co at 1.89–2.35 Å, 0 to 2 Ca at 2.25–2.93 Å
B) P1, 228.7 Å³ per formula unit, energy above the lowest 0.0 kcal/mol; a = 4.807 Å, b = 5.036 Å, c = 9.464 Å, α = 91.0 °, β = 90.1 °, γ = 93.3 °
   Ca: 5 F at 2.18–2.54 Å, 2 O at 2.22–2.91 Å
   Co: 0 to 2 O at 1.84–2.02 Å, 3 to 6 F at 1.90–2.43 Å
   O: 3 Co at 1.84–2.02 Å, 0 to 2 Ca at 2.22–2.91 Å
   F: 2 to 3 Co at 1.90–2.43 Å, 0 to 1 Ca at 2.18–2.54 Å
C) P1, 251.4 Å³ per formula unit, energy above the lowest 2.9 kcal/mol; a = 5.374 Å, b = 5.392 Å, c = 9.091 Å, α = 80.9 °, β = 88.0 °, γ = 75.1 °
   Ca: 5 F at 2.20–2.34 Å, 1 O at 2.34 Å
   Co: 0 to 2 O at 1.85–1.99 Å, 3 to 6 F at 1.96–2.33 Å
   O: 3 Co at 1.85–1.99 Å, 0 to 1 Ca at 2.34 Å
   F: 2 to 3 Co at 1.96–2.33 Å, 0 to 1 Ca at 2.20–2.34 Å

* * *

CaCoBiO5 polymorphs (±1.2 kcal/mol)

A) P2_1/c, 119.5 Å³ per formula unit, energy above the lowest 0.0 kcal/mol
   Ca: 6 O at 2.23–2.54 Å
   Co: 5 O at 1.83–2.37 Å
   Bi: 6 O at 2.04–2.16 Å
   O: 2 Co at 1.83–2.37 Å, 1 Bi at 2.14 Å, 1 Ca at 2.49 Å
   O: 1 Co at 1.86 Å, 1 Bi at 2.09 Å, 1 Ca at 2.29 Å
   O: 1 Co at 1.92 Å, 1 Bi at 2.04 Å, 1 Ca at 2.23 Å
   O: 2 Bi at 2.11–2.16 Å, 2 Ca at 2.38–2.54 Å
   O: 1 Co at 1.90 Å, 1 Bi at 2.11 Å, 1 Ca at 2.30 Å

B) Pbca, 113.5 Å³ per formula unit, energy above the lowest 12.7 kcal/mol
   Ca: 7 O at 2.35–2.43 Å
   Co: 4 O at 1.66–1.74 Å
   Bi: 5 O at 2.11–2.49 Å
   O: 1 Co at 1.71 Å, 2 Bi at 2.42–2.49 Å
   O: 1 Co at 1.68 Å, 2 Ca at 2.39 Å
   O: 2 Bi at 2.11–2.16 Å, 2 Ca at 2.35–2.41 Å
   O: 1 Co at 1.66 Å, 2 Ca at 2.41 Å
   O: 1 Co at 1.74 Å, 1 Bi at 2.23 Å, 1 Ca at 2.43 Å

* * *

CaCoP2O7 polymorphs (±7 meV/atom)

A) P2_1/c, 126.7 Å³ per formula unit, relative energy 22 meV/atom
   Ca: 7 O at 2.28–2.87 Å
   Co: 6 O at 2.07–2.15 Å
   P: 4 O at 1.51–1.60 Å
   O: 1 to 2 P at 1.51–1.60 Å, 0 to 2 Ca at 2.28–2.87 Å, 0 to 2 Co at 2.07–2.15 Å
B) P-1, 123.6 Å³ per formula unit, relative energy 0 meV/atom
   Ca: 8 O at 2.29–2.95 Å
   Co: 6 O at 2.07–2.19 Å
   P: 4 O at 1.49–1.61 Å
   O: 1 to 2 P at 1.49–1.61 Å, 0 to 2 Co at 2.07–2.19 Å, 0 to 2 Ca at 2.29–2.95 Å